# Crystal structures (calculated, from a machine-learned potential, ±0.7 kcal/mol per atom)

SrPb3S4
Space group R-3m (No. 166), 24 atoms in the conventional cell
Cell: a = 4.195 Å, c = 41.086 Å
Sr ×3; neighbours 6 S at 2.97 Å
Pb ×6; neighbours 6 S at 2.96–2.98 Å
Pb ×3; neighbours 6 S at 2.96 Å
S ×6; neighbours 6 Pb at 2.96 Å
S ×6; neighbours 3 Sr at 2.97 Å, 3 Pb at 2.98 Å
Volume 208.7 Å³ per formula unit, formation energy −180 kcal/mol

---

K
Space group I4/mmm (No. 139), 2 atoms in the conventional cell
Cell: a = 4.622 Å, c = 6.600 Å
K ×2; neighbours 12 K at 4.62–4.64 Å
Volume 70.5 Å³ per formula unit, formation energy 0 kcal/mol

---

Rb2AgNbS4
Space group Fddd (No. 70), 64 atoms in the conventional cell
Cell: a = 5.895 Å, b = 13.404 Å, c = 23.174 Å
Rb ×16; neighbours 8 S at 3.40–3.74 Å
Nb ×8; neighbours 4 S at 2.29 Å
Ag ×8; neighbours 4 S at 2.54 Å
S ×32; neighbours 1 Nb at 2.29 Å, 1 Ag at 2.54 Å, 4 Rb at 3.40–3.74 Å
Volume 228.9 Å³ per formula unit, formation energy −209 kcal/mol